## Mg14YG in Amm2 (No. 38): G = Ti, Cr, Mn and Fe (computed, machine-learned potential, ±1.2 kcal/mol per atom)

compound,a (Å),b (Å),c (Å),volume per formula unit (Å³),G–Mg distance (Å),formation energy from the elements (kcal/mol)
Mg14YTi,10.284,6.353,11.280,368.5,3.08,17
Mg14YCr,10.255,6.340,11.261,366.1,3.03,22
Mg14YMn,10.260,6.372,11.242,367.5,3.06,8
Mg14YFe,10.214,6.228,11.316,359.9,2.93,24

* * *

## Mg14YR in Amm2 (No. 38): R = Ti, Zr and Hf

compound  a (Å)   b (Å)  c (Å)   volume per formula unit (Å³)  R–Mg distance (Å)  energy of formation (kcal/mol)
Mg14YTi   10.284  6.353  11.280  368.5                         3.08               17
Mg14YZr   10.330  6.422  11.293  374.6                         3.15               11
Mg14YHf   10.319  6.435  11.233  372.9                         3.14               16

* * *

## Mg14YE in Amm2 (No. 38): E = Cr, Mo and W

compound	a (Å)	b (Å)	c (Å)	volume per formula unit (Å³)	E–Mg distance (Å)	energy of formation (kcal/mol)
Mg14YCr	10.255	6.340	11.261	366.1	3.03	22
Mg14YMo	10.245	6.187	11.302	358.2	2.94	40
Mg14YW	10.237	6.192	11.269	357.1	2.94	55

* * *

## Mg14ZZn in Amm2 (No. 38): Z = Ti, V, Cr, Mn, Fe and Cu (±0.05 eV/atom)

compound	a (Å)	b (Å)	c (Å)	volume per formula unit (Å³)	formation energy from the elements (eV/atom)
Mg14TiZn	10.060	6.245	10.951	344.0	0.038
Mg14VZn	10.070	6.256	10.843	341.5	0.076
Mg14CrZn	10.097	6.270	10.838	343.1	0.064
Mg14MnZn	10.112	6.279	10.843	344.2	0.031
Mg14FeZn	9.993	6.279	10.741	337.0	0.072
Mg14CuZn	9.969	6.321	10.735	338.2	0.019